Relaxed crystal structures (computed, from a machine-learned potential, ±0.03 eV per atom)

### Ho3Sb5O12
Space group I-43m (No. 217), 80 atoms in the conventional cell
Cell: a = 10.702 Å
Ho ×12 at 0.5000 0.0000 0.7500
Sb ×8 at 0.2417 0.7583 0.7583
Sb ×12 at 0.5000 0.7813 0.5000
O ×24 at 0.3605 0.8398 0.6395
O ×24 at 0.8998 0.1002 0.6042
Volume 306.4 Å³ per formula unit, formation energy -49.81 eV per formula unit

---

### Ho3ScO6
Space group R-3 (No. 148), 60 atoms in the conventional cell
Cell: a = 9.398 Å, c = 10.907 Å
Ho ×18 at 0.9589 0.7328 0.2941
Sc ×3 at 0.0000 0.0000 0.5000
Sc ×3 at 0.6667 0.3333 0.3333
O ×18 at 0.0278 0.1858 0.3793
O ×18 at 0.3607 0.8763 0.5700
Volume 139.0 Å³ per formula unit, formation energy -39.37 eV per formula unit

---

### HoScO3
Space group Pnma (No. 62), 20 atoms in the conventional cell
Cell: a = 5.694 Å, b = 7.881 Å, c = 5.397 Å
Ho ×4 at 0.0632 0.2500 0.4795
Sc ×4 at 0.5000 0.0000 0.5000
O ×8 at 0.3062 0.0683 0.1906
O ×4 at 0.5578 0.7500 0.3699
Volume 60.5 Å³ per formula unit, formation energy -19.73 eV per formula unit

---

### Ho2Se3O12
Space group C2/c (No. 15), 68 atoms in the conventional cell
Cell: a = 7.003 Å, b = 11.419 Å, c = 11.103 Å, β = 108.28 °
Ho ×8 at 0.8249 0.8753 0.4061
Se ×8 at 0.6670 0.8804 0.0761
Se ×4 at 0.5000 0.6325 0.2500
O ×8 at 0.6800 0.9466 0.2090
O ×8 at 0.7052 0.7090 0.2882
O ×8 at 0.4937 0.5528 0.1238
O ×8 at 0.6555 0.0342 0.4575
O ×8 at 0.4572 0.8008 0.0424
O ×8 at 0.1255 0.8047 0.3931
Volume 210.8 Å³ per formula unit, formation energy -30.74 eV per formula unit

---

### Ho2Se3O20
Space group P-1 (No. 2), 50 atoms in the conventional cell
Cell: a = 6.237 Å, b = 6.251 Å, c = 20.948 Å, α = 88.79 °, β = 88.79 °, γ = 64.31 °
Ho ×2 at 0.3244 0.3298 0.6099
Ho ×2 at 0.1688 0.1779 0.8900
Se ×2 at 0.8282 0.8223 0.9296
Se ×2 at 0.6789 0.6712 0.5703
Se ×2 at 0.2363 0.2646 0.7500
O ×2 at 0.5357 0.6538 0.7886
O ×2 at 0.8488 0.9641 0.7114
O ×2 at 0.3486 0.7441 0.8172
O ×2 at 0.7588 0.1501 0.6825
O ×2 at 0.5392 0.9382 0.9258
O ×2 at 0.5625 0.9594 0.5742
O ×2 at 0.9063 0.7848 0.0040
O ×2 at 0.7156 0.5936 0.4958
O ×2 at 0.9984 0.2799 0.7883
O ×2 at 0.2218 0.5013 0.7116
O ×2 at 0.9341 0.9922 0.8948
O ×2 at 0.5095 0.5648 0.6053
O ×2 at 0.9326 0.5601 0.6066
O ×2 at 0.9397 0.5697 0.8931
O ×2 at 0.3853 0.4529 0.9437
O ×2 at 0.0448 0.1154 0.5567
O ×2 at 0.0614 0.9193 0.5681
O ×2 at 0.5792 0.4419 0.9314
O ×2 at 0.3131 0.0752 0.6907
O ×2 at 0.4254 0.1883 0.8095
Volume 367.8 Å³ per formula unit, formation energy -29.69 eV per formula unit

---

### Ho2Se3O9
Space group P6_3/m (No. 176), 28 atoms in the conventional cell
Cell: a = 8.372 Å, c = 8.084 Å
Ho ×4 at 0.6667 0.3333 0.5371
Se ×6 at 0.7388 0.7119 0.2500
O ×12 at 0.7479 0.5932 0.4123
O ×6 at 0.4902 0.3533 0.7500
Volume 245.3 Å³ per formula unit, formation energy -29.08 eV per formula unit

---

### Ho2Se3O9
Space group P-1 (No. 2), 28 atoms in the conventional cell
Cell: a = 6.987 Å, b = 7.985 Å, c = 8.899 Å, α = 71.39 °, β = 70.24 °, γ = 66.17 °
Ho ×2 at 0.2588 0.2634 0.2010
Ho ×2 at 0.3325 0.7307 0.5886
Se ×2 at 0.1132 0.2420 0.5873
Se ×2 at 0.4284 0.7753 0.1971
Se ×2 at 0.1471 0.7526 0.9652
O ×2 at 0.1491 0.0155 0.6571
O ×2 at 0.1720 0.5677 0.1194
O ×2 at 0.0336 0.7019 0.5528
O ×2 at 0.3445 0.2465 0.4402
O ×2 at 0.0675 0.6929 0.8345
O ×2 at 0.5951 0.2839 0.1505
O ×2 at 0.3486 0.2054 0.9451
O ×2 at 0.3585 0.9410 0.3070
O ×2 at 0.5154 0.5931 0.3492
Volume 208.8 Å³ per formula unit, formation energy -29.90 eV per formula unit

---

### Ho2Se3O12
Space group P2_1/c (No. 14), 68 atoms in the conventional cell
Cell: a = 9.231 Å, b = 9.629 Å, c = 15.669 Å, β = 124.51 °
Ho ×4 at 0.1316 0.0318 0.8834
Ho ×4 at 0.6313 0.5342 0.8825
Se ×4 at 0.0419 0.7463 0.0069
Se ×4 at 0.2450 0.3757 0.8479
Se ×4 at 0.4673 0.8809 0.8583
O ×4 at 0.6702 0.9160 0.9509
O ×4 at 0.3372 0.4048 0.9705
O ×4 at 0.7701 0.3300 0.9449
O ×4 at 0.0198 0.8705 0.9302
O ×4 at 0.9682 0.1919 0.8999
O ×4 at 0.8845 0.6353 0.9384
O ×4 at 0.3421 0.8914 0.9007
O ×4 at 0.3797 0.4188 0.8170
O ×4 at 0.2011 0.2113 0.8235
O ×4 at 0.4599 0.7252 0.8160
O ×4 at 0.0660 0.4676 0.7810
O ×4 at 0.3977 0.9936 0.7658
Volume 286.9 Å³ per formula unit, formation energy -31.10 eV per formula unit

Relaxed crystal structure (±0.7 kcal/mol per atom)

Ho2SiSeO4
Space group Pbcm (No. 57), 32 atoms in the conventional cell
Cell: a = 5.974 Å, b = 6.896 Å, c = 10.701 Å
Ho ×4 at 0.6076 0.2500 0.0000
Ho ×4 at 0.8674 0.5285 0.2500
Si ×4 at 0.1120 0.2500 0.0000
Se ×4 at 0.5759 0.8746 0.2500
O ×8 at 0.2754 0.4314 0.5320
O ×8 at 0.0549 0.7405 0.6208
Volume 110.2 Å³ per formula unit, formation energy -623 kcal/mol